Relaxed crystal structure (computed, from a machine-learned potential, ±0.7 kcal/mol per atom)

CoO2
Space group Fmm2 (No. 42), 12 atoms in the conventional cell
Cell: a = 2.728 Å, b = 9.191 Å, c = 4.713 Å
Co ×4; neighbours 6 O at 1.92–1.94 Å
O ×8; neighbours 3 Co at 1.92–1.94 Å
Volume 29.5 Å³ per formula unit, formation energy -28 kcal/mol

Relaxed crystal structures (±0.05 eV per atom)

### LiMnP4O12
Space group P1 (No. 1), 72 atoms in the conventional cell
Cell: a = 8.557 Å, b = 10.081 Å, c = 10.939 Å, α = 64.61 °, β = 89.13 °, γ = 89.62 °
Li: neighbours 4 to 6 O at 1.85–2.39 Å
Mn: neighbours 6 O at 1.86–2.66 Å
P: neighbours 4 O at 1.45–1.63 Å
O: neighbours 1 to 2 P at 1.45–1.63 Å, 0 to 1 Mn at 1.86–2.66 Å, 0 to 1 Li at 1.85–2.39 Å
Volume 213.1 Å³ per formula unit, formation energy -43.03 eV per formula unit

### La3Ti4O12
Space group Amm2 (No. 38), 38 atoms in the conventional cell
Cell: a = 7.743 Å, b = 7.689 Å, c = 7.810 Å
La ×2 at 0.5000 0.5000 0.7535; neighbours 12 O at 2.53–2.97 Å
La ×2 at 0.0000 0.5000 0.7564; neighbours 12 O at 2.53–3.09 Å
La ×2 at 0.5000 0.5000 0.2474; neighbours 12 O at 2.48–3.00 Å
Ti ×8 at 0.2417 0.7507 0.0011; neighbours 6 O at 1.89–2.03 Å
O ×4 at 0.3006 0.5000 0.4953; neighbours 2 Ti at 1.97 Å, 3 La at 2.48–3.09 Å
O ×8 at 0.2598 0.7340 0.7496; neighbours 2 Ti at 1.95–1.97 Å, 3 La at 2.59–2.76 Å
O ×4 at 0.0000 0.7887 0.0040; neighbours 2 Ti at 1.89 Å, 2 La at 2.55–2.94 Å
O ×4 at 0.5000 0.7091 0.0031; neighbours 2 Ti at 2.03 Å, 4 La at 2.49–3.00 Å
O ×4 at 0.2213 0.5000 0.9953; neighbours 2 Ti at 1.93 Å, 3 La at 2.53–2.92 Å
Volume 232.5 Å³ per formula unit, formation energy -67.26 eV per formula unit

### Li2CrH8Cl5O4
Space group P-1 (No. 2), 40 atoms in the conventional cell
Cell: a = 6.357 Å, b = 8.059 Å, c = 12.268 Å, α = 76.87 °, β = 75.11 °, γ = 66.87 °
Li ×2 at 0.9416 0.4992 0.8864; neighbours 4 Cl at 2.33–2.38 Å
Li ×2 at 0.8284 0.0010 0.6139; neighbours 4 Cl at 2.33–2.38 Å
Cr ×1 at 0.0000 0.0000 0.0000; neighbours 4 O at 1.99 Å, 2 Cl at 2.29 Å
Cr ×1 at 0.5000 0.5000 0.5000; neighbours 4 O at 1.99 Å, 2 Cl at 2.29 Å
H ×2 at 0.9167 0.4241 0.3825; neighbours 1 O at 0.97 Å
H ×2 at 0.7122 0.3003 0.0828; neighbours 1 O at 0.98 Å
H ×2 at 0.4130 0.3541 0.3505; neighbours 1 O at 0.97 Å
H ×2 at 0.9423 0.3239 0.5053; neighbours 1 O at 0.98 Å
H ×2 at 0.2718 0.1770 0.9937; neighbours 1 O at 0.98 Å
H ×2 at 0.6203 0.1438 0.1504; neighbours 1 O at 0.97 Å
H ×2 at 0.5942 0.1988 0.4182; neighbours 1 O at 0.98 Å
H ×2 at 0.2246 0.0776 0.1168; neighbours 1 O at 0.97 Å
Cl ×2 at 0.5327 0.2762 0.6546; neighbours 1 Cr at 2.29 Å, 1 Li at 2.33 Å
Cl ×2 at 0.2987 0.4345 0.9383; neighbours 2 Li at 2.33 Å
Cl ×2 at 0.1718 0.0666 0.5610; neighbours 2 Li at 2.33 Å
Cl ×2 at 0.2187 0.2498 0.2499; neighbours 2 Li at 2.38 Å
Cl ×2 at 0.9612 0.2241 0.8455; neighbours 1 Cr at 2.29 Å, 1 Li at 2.33 Å
O ×2 at 0.8448 0.4328 0.4620; neighbours 2 H at 0.97 Å, 1 Cr at 1.99 Å
O ×2 at 0.5286 0.3312 0.3956; neighbours 2 H at 0.97 Å, 1 Cr at 2.00 Å
O ×2 at 0.7570 0.1678 0.1049; neighbours 2 H at 0.97 Å, 1 Cr at 2.00 Å
O ×2 at 0.2403 0.0681 0.0374; neighbours 2 H at 0.97 Å, 1 Cr at 1.99 Å
Volume 276.5 Å³ per formula unit, formation energy -27.45 eV per formula unit

### DyPt4In
Space group F-43m (No. 216), 24 atoms in the conventional cell
Cell: a = 7.517 Å
Dy ×4 at 0.7500 0.2500 0.7500; neighbours 12 Pt at 3.12 Å, 4 In at 3.26 Å
In ×4 at 0.5000 0.5000 0.0000; neighbours 12 Pt at 3.12 Å, 4 Dy at 3.26 Å
Pt ×16 at 0.6253 0.1253 0.1253; neighbours 6 Pt at 2.65 Å, 3 In at 3.12 Å, 3 Dy at 3.12 Å
Volume 106.2 Å³ per formula unit, formation energy -4.92 eV per formula unit

### MgNi2Sb4O12
Space group P2 (No. 3), 19 atoms in the conventional cell
Cell: a = 4.689 Å, b = 10.215 Å, c = 4.742 Å, β = 92.51 °
Mg ×1 at 0.0000 0.5726 0.0000; neighbours 4 O at 1.96–2.03 Å
Ni ×1 at 0.0000 0.0170 0.5000; neighbours 6 O at 2.00–2.14 Å
Ni ×1 at 0.5000 0.4336 0.0000; neighbours 4 O at 1.94 Å
Sb ×1 at 0.5000 0.1552 0.0000; neighbours 6 O at 1.98–2.01 Å
Sb ×1 at 0.0000 0.7223 0.5000; neighbours 4 O at 1.95–2.14 Å
Sb ×1 at 0.5000 0.8546 0.0000; neighbours 6 O at 1.96–2.01 Å
Sb ×1 at 0.0000 0.3161 0.5000; neighbours 6 O at 1.97–2.04 Å
O ×2 at 0.6887 0.2988 0.7848; neighbours 1 Ni at 1.95 Å, 2 Sb at 2.01–2.04 Å
O ×2 at 0.7239 0.7107 0.8471; neighbours 2 Sb at 1.96–2.14 Å, 1 Mg at 2.03 Å
O ×2 at 0.7775 0.8642 0.3260; neighbours 2 Sb at 1.95–1.98 Å, 1 Ni at 2.03 Å
O ×2 at 0.1921 0.1673 0.7014; neighbours 2 Sb at 1.98 Å, 1 Ni at 2.00 Å
O ×2 at 0.3044 0.0069 0.1778; neighbours 2 Sb at 1.98–2.01 Å, 1 Ni at 2.14 Å
O ×2 at 0.8202 0.4556 0.2682; neighbours 1 Ni at 1.94 Å, 1 Mg at 1.96 Å, 1 Sb at 1.97 Å
Volume 226.9 Å³ per formula unit, formation energy -29.77 eV per formula unit

### Fe2Al
Space group P-3m1 (No. 164), 3 atoms in the conventional cell
Cell: a = 4.067 Å, c = 2.559 Å
Al ×1 at 0.0000 0.0000 0.5000; neighbours 12 Fe at 2.53–2.84 Å, 2 Al at 2.56 Å
Fe ×2 at 0.6667 0.3333 0.1271; neighbours 8 Fe at 2.44–3.03 Å, 6 Al at 2.53–2.84 Å
Volume 36.6 Å³ per formula unit, formation energy -0.58 eV per formula unit

### Sr4Zn11
Space group P1 (No. 1), 30 atoms in the conventional cell
Cell: a = 8.206 Å, b = 8.371 Å, c = 12.473 Å, α = 71.19 °, β = 86.40 °, γ = 60.86 °
Sr ×1 at 0.4390 0.4061 0.1371; neighbours 14 Zn at 3.26–3.65 Å, 3 Sr at 3.76–4.08 Å
Sr ×1 at 0.4496 0.7622 0.8456; neighbours 8 Zn at 3.15–3.62 Å, 7 Sr at 3.73–4.75 Å
Sr ×1 at 0.5520 0.2826 0.6850; neighbours 8 Zn at 3.29–3.83 Å, 8 Sr at 4.15–4.75 Å
Sr ×1 at 0.1409 0.8504 0.4371; neighbours 11 Zn at 3.21–3.79 Å, 6 Sr at 4.12–4.50 Å
Sr ×1 at 0.2634 0.1669 0.9648; neighbours 13 Zn at 3.15–3.89 Å, 4 Sr at 3.73–4.21 Å
Sr ×1 at 0.0108 0.7070 0.7772; neighbours 8 Zn at 3.14–3.89 Å, 7 Sr at 3.86–4.51 Å
Sr ×1 at 0.2591 0.2939 0.4210; neighbours 10 Zn at 3.16–3.96 Å, 5 Sr at 3.76–4.34 Å
Sr ×1 at 0.6595 0.7420 0.5456; neighbours 8 Zn at 3.19–3.66 Å, 6 Sr at 3.97–4.50 Å
Zn ×1 at 0.7008 0.2365 0.9454; neighbours 7 Zn at 2.53–3.03 Å, 4 Sr at 3.31–3.89 Å
Zn ×1 at 0.9829 0.5769 0.1039; neighbours 8 Zn at 2.54–2.97 Å, 2 Sr at 3.29–3.89 Å
Zn ×1 at 0.8244 0.4436 0.0180; neighbours 7 Zn at 2.54–3.02 Å, 4 Sr at 3.22–3.83 Å
Zn ×1 at 0.1402 0.2067 0.2032; neighbours 6 Zn at 2.49–2.96 Å, 4 Sr at 3.15–3.51 Å
Zn ×1 at 0.8682 0.3240 0.4968; neighbours 6 Zn at 2.54–2.96 Å, 4 Sr at 3.20–3.79 Å
Zn ×1 at 0.5258 0.5443 0.3664; neighbours 6 Zn at 2.68–2.90 Å, 5 Sr at 3.25–3.83 Å
Zn ×1 at 0.8084 0.6241 0.3151; neighbours 9 Zn at 2.50–2.97 Å, 2 Sr at 3.31–3.37 Å
Zn ×1 at 0.4676 0.9354 0.2724; neighbours 7 Zn at 2.49–2.99 Å, 5 Sr at 3.37–3.76 Å
Zn ×1 at 0.8326 0.4289 0.8073; neighbours 4 Zn at 2.53–2.66 Å, 5 Sr at 3.16–3.68 Å
Zn ×1 at 0.7412 0.9845 0.3148; neighbours 6 Zn at 2.53–2.79 Å, 4 Sr at 3.19–3.96 Å
Zn ×1 at 0.2850 0.8254 0.1810; neighbours 7 Zn at 2.48–2.92 Å, 3 Sr at 3.17–3.37 Å
Zn ×1 at 0.0850 0.3416 0.6696; neighbours 4 Zn at 2.58–2.96 Å, 5 Sr at 3.39–3.63 Å
Zn ×1 at 0.6979 0.9616 0.1175; neighbours 10 Zn at 2.54–3.03 Å, 2 Sr at 3.35–3.47 Å
Zn ×1 at 0.9892 0.0781 0.8131; neighbours 5 Zn at 2.50–2.82 Å, 4 Sr at 3.20–3.50 Å
Zn ×1 at 0.7091 0.9147 0.9254; neighbours 5 Zn at 2.54–2.94 Å, 4 Sr at 3.14–3.32 Å
Zn ×1 at 0.7075 0.1461 0.4612; neighbours 4 Zn at 2.53–2.75 Å, 4 Sr at 3.26–3.41 Å
Zn ×1 at 0.0658 0.8536 0.0143; neighbours 8 Zn at 2.50–3.03 Å, 4 Sr at 3.39–3.67 Å
Zn ×1 at 0.8189 0.3253 0.2737; neighbours 8 Zn at 2.54–3.02 Å, 2 Sr at 3.31–3.49 Å
Zn ×1 at 0.0508 0.7174 0.2411; neighbours 7 Zn at 2.48–2.79 Å, 3 Sr at 3.16–3.49 Å
Zn ×1 at 0.1448 0.0253 0.6317; neighbours 3 Zn at 2.54–2.64 Å, 4 Sr at 3.15–3.33 Å
Zn ×1 at 0.6091 0.7007 0.1163; neighbours 8 Zn at 2.53–2.99 Å, 3 Sr at 3.32–3.49 Å
Zn ×1 at 0.9205 0.0943 0.1482; neighbours 9 Zn at 2.58–2.80 Å, 3 Sr at 3.50–3.67 Å
Volume 351.9 Å³ per formula unit, formation energy -1.89 eV per formula unit

### DyCd3
Space group P6_3/mmc (No. 194), 8 atoms in the conventional cell
Cell: a = 6.516 Å, c = 4.902 Å
Dy ×2 at 0.6667 0.3333 0.2500; neighbours 12 Cd at 3.13–3.26 Å, 6 Dy at 4.49 Å
Cd ×6 at 0.6777 0.8388 0.2500; neighbours 8 Cd at 3.05–3.37 Å, 4 Dy at 3.13–3.26 Å
Volume 90.1 Å³ per formula unit, formation energy -1.23 eV per formula unit